Crystal structures (calculated, ±0.05 eV per atom)

### Bi6As9Se4S10O20F65
Space group P-1 (No. 2), 114 atoms in the conventional cell
Cell: a = 10.317 Å, b = 13.439 Å, c = 14.882 Å, α = 69.13 °, β = 72.44 °, γ = 70.00 °
Bi ×2 at 0.5378 0.3278 0.5769
Bi ×2 at 0.8127 0.4434 0.3163
Bi ×2 at 0.3961 0.4518 0.3111
As ×2 at 0.7131 0.1484 0.3699
As ×2 at 0.2044 0.2046 0.3404
As ×2 at 0.0727 0.6574 0.1611
As ×2 at 0.5842 0.7027 0.1139
As ×1 at 0.0000 0.5000 0.5000
Se ×2 at 0.0908 0.9940 0.8921
Se ×2 at 0.1382 0.0032 0.0287
S ×2 at 0.7118 0.8361 0.4008
S ×2 at 0.1113 0.9008 0.3379
S ×2 at 0.0370 0.3232 0.0918
S ×2 at 0.5785 0.3372 0.0724
S ×2 at 0.5174 0.9979 0.8257
O ×2 at 0.0808 0.6028 0.8625
O ×2 at 0.3702 0.0063 0.8679
O ×2 at 0.0896 0.9610 0.2404
O ×2 at 0.3890 0.1787 0.6398
O ×2 at 0.4974 0.5912 0.8650
O ×2 at 0.6088 0.9778 0.8892
O ×2 at 0.7455 0.1596 0.6536
O ×2 at 0.9757 0.7850 0.8910
O ×2 at 0.1736 0.1257 0.6691
O ×2 at 0.3926 0.7789 0.8825
F ×2 at 0.9105 0.6265 0.4406
F ×2 at 0.0609 0.5610 0.5582
F ×2 at 0.1708 0.7387 0.0700
F ×2 at 0.4265 0.7492 0.6783
F ×2 at 0.2189 0.8814 0.7396
F ×2 at 0.2667 0.6432 0.5374
F ×2 at 0.6412 0.6578 0.0108
F ×2 at 0.4133 0.3647 0.4597
F ×2 at 0.9222 0.2862 0.7543
F ×2 at 0.9760 0.5701 0.2531
F ×2 at 0.6148 0.0557 0.4114
F ×2 at 0.4427 0.7989 0.0707
F ×2 at 0.1038 0.1935 0.4562
F ×2 at 0.8077 0.2482 0.3282
F ×2 at 0.2987 0.2276 0.2217
F ×2 at 0.3581 0.8150 0.5202
F ×2 at 0.2666 0.3040 0.3548
F ×2 at 0.5170 0.3928 0.8336
F ×2 at 0.3153 0.2064 0.9352
F ×2 at 0.6326 0.4061 0.6449
F ×2 at 0.3421 0.1031 0.3824
F ×2 at 0.2760 0.3989 0.8369
F ×2 at 0.6864 0.5861 0.3606
F ×2 at 0.1462 0.5082 0.4043
F ×2 at 0.8496 0.0540 0.4201
F ×2 at 0.2262 0.5554 0.1892
F ×2 at 0.9266 0.4068 0.9206
F ×2 at 0.5267 0.7408 0.2230
F ×2 at 0.0807 0.2475 0.8629
F ×2 at 0.8621 0.8859 0.6771
F ×2 at 0.6110 0.4440 0.3024
F ×2 at 0.0649 0.3143 0.2964
F ×1 at 0.5000 0.5000 0.5000
Volume 1773.4 Å³ per formula unit, formation energy -221.05 eV per formula unit

### Li3FeO3
Space group Cmce (No. 64), 56 atoms in the conventional cell
Cell: a = 5.605 Å, b = 9.057 Å, c = 11.070 Å
Li ×8 at 0.7500 0.0221 0.7500
Li ×8 at 0.7345 0.0000 0.5000
Li ×8 at 0.0000 0.7925 0.3769
Fe ×8 at 0.0000 0.7828 0.6411
O ×8 at 0.0000 0.9886 0.6315
O ×8 at 0.0000 0.8403 0.0112
O ×8 at 0.7500 0.2633 0.2500
Volume 70.2 Å³ per formula unit, formation energy -13.75 eV per formula unit

### BaVS3
Space group Cmc2_1 (No. 36), 20 atoms in the conventional cell
Cell: a = 6.767 Å, b = 11.427 Å, c = 5.612 Å
Ba ×4 at 0.5000 0.8392 0.7496
V ×4 at 0.5000 0.4707 0.5199
S ×8 at 0.2408 0.9190 0.2354
S ×4 at 0.5000 0.3237 0.7582
Volume 108.5 Å³ per formula unit, formation energy -7.95 eV per formula unit

### Mg11Cu6Al12
Space group Fd-3m (No. 227), 464 atoms in the conventional cell, origin choice 2
Cell: a = 19.993 Å
Mg ×8 at 0.1250 0.1250 0.6250
Mg ×96 at 0.1308 0.9341 0.4341
Mg ×32 at 0.2099 0.2099 0.5401
Mg ×32 at 0.2183 0.5317 0.5317
Mg ×8 at 0.1250 0.6250 0.6250
Al ×96 at 0.1722 0.9818 0.5778
Al ×96 at 0.1712 0.7644 0.5788
Cu ×96 at 0.1273 0.7889 0.4611
Volume 499.4 Å³ per formula unit, formation energy -4.17 eV per formula unit

### Ba2ZnHg
Space group P4/mmm (No. 123), 4 atoms in the conventional cell
Cell: a = 5.775 Å, c = 4.083 Å
Ba ×2 at 0.0000 0.5000 0.0000
Zn ×1 at 0.0000 0.0000 0.5000
Hg ×1 at 0.5000 0.5000 0.5000
Volume 136.2 Å³ per formula unit, formation energy -1.53 eV per formula unit
Same arrangement of atoms: NaLiSr2, NaBa2Tl, Ba2PdPt, LiSr2Hg

### Na4YTiSi2PO12
Space group Cc (No. 9), 84 atoms in the conventional cell
Cell: a = 15.298 Å, b = 9.178 Å, c = 8.869 Å, β = 122.98 °
Na ×4 at 0.3172 0.9266 0.3947
Na ×4 at 0.4893 0.3807 0.7449
Na ×4 at 0.1801 0.4389 0.1218
Na ×4 at 0.2487 0.2535 0.5000
Y ×4 at 0.1010 0.2508 0.6470
Ti ×4 at 0.3947 0.2487 0.3466
Si ×4 at 0.4936 0.0519 0.7338
Si ×4 at 0.3549 0.5898 0.4534
P ×4 at 0.1525 0.1137 0.0590
O ×4 at 0.1679 0.1452 0.9077
O ×4 at 0.0630 0.4613 0.6848
O ×4 at 0.9619 0.1348 0.4787
O ×4 at 0.3599 0.3563 0.1412
O ×4 at 0.4299 0.0724 0.2826
O ×4 at 0.5450 0.3268 0.5110
O ×4 at 0.2634 0.3326 0.7737
O ×4 at 0.0720 0.3406 0.3939
O ×4 at 0.1675 0.0494 0.5941
O ×4 at 0.2375 0.1946 0.2302
O ×4 at 0.4047 0.1447 0.5598
O ×4 at 0.3454 0.4125 0.4412
Volume 261.2 Å³ per formula unit, formation energy -61.33 eV per formula unit

### K2NaNdBr6
Space group Fm-3m (No. 225), 40 atoms in the conventional cell
Cell: a = 11.254 Å
K ×8 at 0.2500 0.2500 0.7500
Na ×4 at 0.0000 0.0000 0.5000
Nd ×4 at 0.5000 0.5000 0.0000
Br ×24 at 0.7509 0.0000 0.5000
Volume 356.3 Å³ per formula unit, formation energy -19.75 eV per formula unit
Same arrangement of atoms: Cs2AgCeCl6, Ba2GdBiO6, K2LiTaI6, Ca2InSbO6

### PmAs3
Space group C2/m (No. 12), 8 atoms in the conventional cell
Cell: a = 10.226 Å, b = 4.253 Å, c = 4.067 Å, β = 104.77 °
Pm ×2 at 0.0000 0.0000 0.5000
As ×4 at 0.7488 0.0000 0.8223
As ×2 at 0.5000 0.0000 0.0000
Volume 85.5 Å³ per formula unit, formation energy -2.71 eV per formula unit

---

Crystal structure (±0.03 eV/atom)

Na2B8O13
Space group P2_1/c (No. 14), 92 atoms in the conventional cell
Cell: a = 8.318 Å, b = 17.694 Å, c = 6.477 Å, β = 97.78 °
Na ×4 at 0.4786 0.6355 0.5993; neighbours 8 O at 2.26–2.80 Å
Na ×4 at 0.9289 0.5995 0.9554; neighbours 8 O at 2.45–2.83 Å
B ×4 at 0.6955 0.4878 0.5781; neighbours 3 O at 1.35–1.39 Å
B ×4 at 0.7593 0.5057 0.2299; neighbours 3 O at 1.36–1.38 Å
B ×4 at 0.8164 0.6083 0.4871; neighbours 4 O at 1.45–1.50 Å
B ×4 at 0.0333 0.7010 0.5586; neighbours 3 O at 1.34–1.39 Å
B ×4 at 0.7654 0.7460 0.4630; neighbours 3 O at 1.34–1.39 Å
B ×4 at 0.2756 0.7823 0.5907; neighbours 3 O at 1.33–1.39 Å
B ×4 at 0.5292 0.8279 0.5201; neighbours 3 O at 1.34–1.38 Å
B ×4 at 0.3174 0.9182 0.5763; neighbours 4 O at 1.45–1.49 Å
O ×4 at 0.6380 0.4369 0.7043; neighbours 2 B at 1.35–1.46 Å, 1 Na at 2.44 Å
O ×4 at 0.6855 0.4649 0.3719; neighbours 2 B at 1.38 Å, 1 Na at 2.26 Å
O ×4 at 0.7733 0.4785 0.0375; neighbours 2 B at 1.36–1.45 Å, 2 Na at 2.59–2.83 Å
O ×4 at 0.8289 0.5737 0.2865; neighbours 2 B at 1.36–1.45 Å, 1 Na at 2.45 Å
O ×4 at 0.7495 0.5583 0.6334; neighbours 2 B at 1.36–1.46 Å, 2 Na at 2.50–2.62 Å
O ×4 at 0.9766 0.6315 0.5871; neighbours 2 B at 1.34–1.46 Å, 1 Na at 2.53 Å
O ×4 at 0.9308 0.7590 0.4788; neighbours 2 B at 1.39 Å, 1 Na at 2.51 Å
O ×4 at 0.6758 0.8116 0.4537; neighbours 2 B at 1.38 Å, 2 Na at 2.63–2.80 Å
O ×4 at 0.7055 0.6757 0.4574; neighbours 2 B at 1.34–1.50 Å, 1 Na at 2.32 Å
O ×4 at 0.1950 0.7155 0.6103; neighbours 2 B at 1.37 Å, 1 Na at 2.76 Å
O ×4 at 0.4413 0.7699 0.5941; neighbours 2 B at 1.38 Å, 1 Na at 2.40 Å
O ×4 at 0.4673 0.8975 0.4907; neighbours 2 B at 1.34–1.48 Å, 1 Na at 2.62 Å
O ×4 at 0.2085 0.8508 0.5703; neighbours 2 B at 1.33–1.49 Å, 1 Na at 2.50 Å
Volume 236.1 Å³ per formula unit, formation energy -2.695 eV/atom